Relaxed crystal structures (computed, from a machine-learned potential, ±3 kJ/mol per atom)

### Ti3O5
Space group C2/m (No. 12), 32 atoms in the conventional cell
Cell: a = 9.663 Å, b = 3.794 Å, c = 9.377 Å, β = 91.35 °
Ti ×4; neighbours 6 O at 1.93–2.16 Å, 2 Ti at 2.77–2.78 Å
Ti ×4; neighbours 6 O at 1.96–2.14 Å, 1 Ti at 2.60 Å
Ti ×4; neighbours 6 O at 1.84–2.17 Å, 1 Ti at 2.78 Å
O ×4; neighbours 3 Ti at 1.93–2.01 Å
O ×4; neighbours 4 Ti at 1.96–2.17 Å
O ×4; neighbours 3 Ti at 1.84–1.98 Å
O ×4; neighbours 4 Ti at 1.95–2.15 Å
O ×4; neighbours 4 Ti at 2.00–2.16 Å
Volume 85.9 Å³ per formula unit, formation energy -2460 kJ/mol

### TiO2
Space group C2/m (No. 12), 24 atoms in the conventional cell
Cell: a = 12.157 Å, b = 3.732 Å, c = 6.515 Å, β = 106.98 °
Ti ×4; neighbours 6 O at 1.75–2.30 Å
Ti ×4; neighbours 6 O at 1.85–2.11 Å
O ×4; neighbours 3 Ti at 1.85–2.09 Å
O ×4; neighbours 3 Ti at 1.92–2.00 Å
O ×4; neighbours 2 Ti at 1.75–1.87 Å
O ×4; neighbours 4 Ti at 1.95–2.30 Å
Volume 35.3 Å³ per formula unit, formation energy -947 kJ/mol

### TiO
Space group P1 (No. 1), 100 atoms in the conventional cell
Cell: a = 10.406 Å, b = 10.483 Å, c = 10.533 Å, α = 87.91 °, β = 88.43 °, γ = 89.92 °
Ti: neighbours 3 to 7 O at 1.85–2.79 Å, 0 to 6 Ti at 2.52–2.89 Å
O: neighbours 3 to 6 Ti at 1.85–2.79 Å
Volume 23.0 Å³ per formula unit, formation energy -474 kJ/mol

### TiO
Space group P-6m2 (No. 187), 2 atoms in the conventional cell
Cell: a = 2.803 Å, c = 2.808 Å
Ti ×1; neighbours 6 O at 2.14 Å, 8 Ti at 2.80 Å
O ×1; neighbours 6 Ti at 2.14 Å
Volume 19.1 Å³ per formula unit, formation energy -522 kJ/mol